Relaxed crystal structures (computed, from a machine-learned potential, ±0.05 eV/atom)

Hf2MnFe
Space group Fm-3m (No. 225), 16 atoms in the conventional cell
Cell: a = 6.300 Å
Hf ×8 at 0.7500 0.7500 0.7500; neighbours 4 Fe at 2.73 Å, 4 Mn at 2.73 Å, 6 Hf at 3.15 Å
Mn ×4 at 0.0000 0.5000 0.0000; neighbours 8 Hf at 2.73 Å, 6 Fe at 3.15 Å
Fe ×4 at 0.0000 0.0000 0.0000; neighbours 8 Hf at 2.73 Å, 6 Mn at 3.15 Å
Volume 62.5 Å³ per formula unit, formation energy -0.191 eV/atom
Same arrangement of atoms: Ta2WFe, LiPtIn2, TiTaOs2, TiTaMo2

Na4Mg2La2SiS5O24
Space group P1 (No. 1), 114 atoms in the conventional cell
Cell: a = 8.731 Å, b = 8.808 Å, c = 22.130 Å, α = 89.49 °, β = 89.41 °, γ = 62.01 °
Na: neighbours 5 to 9 O at 2.12–3.02 Å
La: neighbours 7 to 9 O at 2.25–2.94 Å
Mg: neighbours 5 to 6 O at 1.86–2.49 Å
Si: neighbours 4 O at 1.58–1.66 Å
S: neighbours 4 O at 1.44–1.51 Å
O: neighbours 0 to 1 S at 1.44–1.51 Å, 0 to 1 Mg at 1.86–2.49 Å, 0 to 3 Na at 2.12–3.02 Å, 0 to 2 La at 2.25–2.94 Å, 0 to 1 Si at 1.58–1.66 Å
Volume 500.9 Å³ per formula unit, formation energy -2.399 eV/atom

V4O5F7
Space group P1 (No. 1), 16 atoms in the conventional cell
Cell: a = 5.189 Å, b = 5.229 Å, c = 8.862 Å, α = 106.43 °, β = 90.86 °, γ = 118.61 °
V ×1 at 0.7140 0.4593 0.2642; neighbours 3 O at 1.62–1.98 Å, 3 F at 1.92–2.01 Å
V ×1 at 0.4422 0.9630 0.4945; neighbours 3 O at 1.63–2.00 Å, 3 F at 1.88–2.01 Å
V ×1 at 0.2348 0.4438 0.7616; neighbours 2 O at 1.64 Å, 4 F at 1.88–2.09 Å
V ×1 at 0.9429 0.9128 0.0063; neighbours 2 O at 1.62–1.99 Å, 4 F at 1.91–2.05 Å
O ×1 at 0.0067 0.6993 0.4026; neighbours 2 V at 1.62–2.00 Å
O ×1 at 0.8689 0.6790 0.1081; neighbours 2 V at 1.62–1.98 Å
O ×1 at 0.3567 0.2093 0.6775; neighbours 2 V at 1.64–1.97 Å
O ×1 at 0.5197 0.7156 0.9019; neighbours 2 V at 1.64–1.99 Å
O ×1 at 0.4967 0.1866 0.3879; neighbours 2 V at 1.63–1.97 Å
F ×1 at 0.3364 0.6500 0.6072; neighbours 2 V at 1.90–2.01 Å
F ×1 at 0.8694 0.1947 0.1707; neighbours 2 V at 1.92–1.94 Å
F ×1 at 0.3642 0.1724 0.0849; neighbours 2 V at 1.92–2.01 Å
F ×1 at 0.4917 0.6659 0.3264; neighbours 2 V at 1.92–1.94 Å
F ×1 at 0.8376 0.1453 0.5967; neighbours 2 V at 1.88–2.09 Å
F ×1 at 0.0061 0.2204 0.8905; neighbours 2 V at 1.88–2.05 Å
F ×1 at 0.0120 0.6828 0.8190; neighbours 2 V at 1.91–2.05 Å
Volume 199.2 Å³ per formula unit, formation energy -2.760 eV/atom